## Mixtures of solids and their lowest-energy products at 0 K (calculated)

5 PaCl5 + 2 Ta → 5 PaCl4 + Ta2Cl5
Formation energies (kJ/mol): PaCl5 -1188.2; Ta 0.0; PaCl4 -1070.8; Ta2Cl5 -1006.3.
ΔE = 5×(-1070.8) + 1×(-1006.3) − 5×(-1188.2) − 2×(0.0) ≈ -419 ± 60 kJ/mol

CdI2 + ErI3: no products of lower energy found

HoBr3 + Y → Ho + YBr3
Formation energies (kJ/mol): HoBr3 -786; Y 0; Ho 0; YBr3 -834.
ΔE = 1×(0) + 1×(-834) − 1×(-786) − 1×(0) = -48 ± 10 kJ/mol

YbBr3 + TlBr3: no products of lower energy found

Hg2Br2 + Sr → 2 Hg + SrBr2
Formation energies (kJ/mol): Hg2Br2 -190.55; Sr 0.00; Hg 0.00; SrBr2 -710.08.
ΔE = 2×(0.00) + 1×(-710.08) − 1×(-190.55) − 1×(0.00) ≈ -520 ± 10 kJ/mol

CeI3 + Pt: no products of lower energy found

Ce2S3 + MoS2: no products of lower energy found

CrCl3 + Tm → Cr + TmCl3
Formation energies (kJ/mol): CrCl3 -553; Tm 0; Cr 0; TmCl3 -1003.
ΔE = 1×(0) + 1×(-1003) − 1×(-553) − 1×(0) = -450 ± 10 kJ/mol